Relaxed crystal structure (computed, from a machine-learned potential, ±0.7 kcal/mol per atom)

### Cs2CrO4
Space group Pnma (No. 62), 28 atoms in the conventional cell
Cell: a = 8.391 Å, b = 6.213 Å, c = 11.074 Å
Cs ×4 at 0.5181 0.2500 0.1934
Cs ×4 at 0.6673 0.7500 0.4082
Cr ×4 at 0.2372 0.7500 0.4204
O ×8 at 0.6907 0.4678 0.6455
O ×4 at 0.5411 0.7500 0.0897
O ×4 at 0.7920 0.7500 0.9360
Volume 144.3 Å³ per formula unit, formation energy -341 kcal/mol


Relaxed crystal structures (±0.05 eV/atom)

### RbAlSe2O8
Space group P-3 (No. 147), 12 atoms in the conventional cell
Cell: a = 4.870 Å, c = 8.441 Å
Rb ×1 at 0.0000 0.0000 0.5000; neighbours 12 O at 2.97–3.45 Å
Al ×1 at 0.0000 0.0000 0.0000; neighbours 6 O at 1.89 Å
Se ×2 at 0.6667 0.3333 0.8047; neighbours 4 O at 1.61–1.64 Å
O ×6 at 0.9615 0.2901 0.8671; neighbours 1 Se at 1.64 Å, 1 Al at 1.89 Å, 1 Rb at 3.45 Å
O ×2 at 0.6667 0.3333 0.6142; neighbours 1 Se at 1.61 Å, 3 Rb at 2.97 Å
Volume 173.4 Å³ per formula unit, formation energy -1.638 eV/atom

---

### NdBC
Space group P2_12_12_1 (No. 19), 60 atoms in the conventional cell
Cell: a = 8.325 Å, b = 8.360 Å, c = 12.190 Å
Nd ×4 at 0.8460 0.0930 0.0961; neighbours 6 C at 2.61–3.02 Å, 6 B at 2.63–3.48 Å, 10 Nd at 3.48–4.82 Å
Nd ×4 at 0.4518 0.9030 0.1395; neighbours 4 C at 2.67–2.71 Å, 8 B at 2.72–3.46 Å, 9 Nd at 3.55–4.82 Å
Nd ×4 at 0.2529 0.7091 0.6693; neighbours 6 C at 2.52–3.33 Å, 6 B at 2.73–3.55 Å, 10 Nd at 3.48–4.02 Å
Nd ×4 at 0.3407 0.0074 0.4180; neighbours 5 C at 2.53–2.83 Å, 6 B at 2.87–3.49 Å, 11 Nd at 3.50–4.91 Å
Nd ×4 at 0.5595 0.8026 0.8647; neighbours 5 C at 2.62–2.96 Å, 6 B at 2.67–2.95 Å, 10 Nd at 3.48–4.91 Å
B ×4 at 0.0628 0.2966 0.8201; neighbours 1 C at 1.49 Å, 1 B at 1.63 Å, 5 Nd at 2.72–2.92 Å
B ×4 at 0.5217 0.6061 0.5398; neighbours 2 C at 1.49 Å, 7 Nd at 2.78–3.55 Å
B ×4 at 0.1192 0.3988 0.7128; neighbours 1 C at 1.51 Å, 1 B at 1.63 Å, 6 Nd at 2.74–3.00 Å
B ×4 at 0.6913 0.1933 0.5099; neighbours 2 C at 1.46–1.49 Å, 7 Nd at 2.63–3.49 Å
B ×4 at 0.3952 0.0260 0.7396; neighbours 2 C at 1.45–1.48 Å, 7 Nd at 2.67–3.49 Å
C ×4 at 0.4695 0.6953 0.4401; neighbours 2 B at 1.49 Å, 6 Nd at 2.71–3.33 Å
C ×4 at 0.1471 0.3975 0.5908; neighbours 2 B at 1.49–1.51 Å, 5 Nd at 2.62–2.91 Å
C ×4 at 0.8539 0.4984 0.3751; neighbours 1 B at 1.45 Å, 5 Nd at 2.53–2.67 Å
C ×4 at 0.2455 0.2974 0.3763; neighbours 1 B at 1.46 Å, 5 Nd at 2.52–2.68 Å
C ×4 at 0.5541 0.6123 0.6601; neighbours 2 B at 1.48 Å, 5 Nd at 2.64–2.96 Å
Volume 42.4 Å³ per formula unit, formation energy -0.489 eV/atom

---

### NdCo4B
Space group P6/mmm (No. 191), 12 atoms in the conventional cell
Cell: a = 5.090 Å, c = 6.809 Å
Nd ×1 at 0.0000 0.0000 0.0000; neighbours 18 Co at 2.94–3.22 Å, 2 Nd at 3.40 Å
Nd ×1 at 0.0000 0.0000 0.5000; neighbours 12 Co at 2.92 Å, 6 B at 2.94 Å, 2 Nd at 3.40 Å
Co ×2 at 0.6667 0.3333 0.0000; neighbours 9 Co at 2.46–2.94 Å, 3 Nd at 2.94 Å
Co ×6 at 0.0000 0.5000 0.7107; neighbours 2 B at 2.05 Å, 7 Co at 2.46–2.87 Å, 4 Nd at 2.92–3.22 Å
B ×2 at 0.6667 0.3333 0.5000; neighbours 6 Co at 2.05 Å, 3 Nd at 2.94 Å
Volume 76.4 Å³ per formula unit, formation energy -0.223 eV/atom

---

### Fe4O5F3
Space group P-1 (No. 2), 24 atoms in the conventional cell
Cell: a = 4.575 Å, b = 5.482 Å, c = 10.037 Å, α = 95.49 °, β = 90.70 °, γ = 91.52 °
Fe ×1 at 0.5000 0.5000 0.5000; neighbours 4 O at 1.95–1.97 Å, 2 F at 2.02 Å
Fe ×1 at 0.5000 0.0000 0.0000; neighbours 4 O at 1.84 Å, 2 F at 2.05 Å
Fe ×2 at 0.4645 0.2429 0.7570; neighbours 4 O at 1.89–2.02 Å, 2 F at 2.07–2.12 Å
Fe ×1 at 0.0000 0.5000 0.0000; neighbours 4 O at 1.92–1.99 Å, 2 F at 1.98 Å
Fe ×2 at 0.9457 0.2679 0.2555; neighbours 3 O at 1.86–1.89 Å, 3 F at 2.01–2.10 Å
Fe ×1 at 0.0000 0.0000 0.5000; neighbours 4 O at 1.95–1.97 Å, 2 F at 2.03 Å
O ×2 at 0.8066 0.5304 0.1695; neighbours 3 Fe at 1.87–1.92 Å
O ×2 at 0.7964 0.2721 0.4269; neighbours 3 Fe at 1.86–1.97 Å
O ×2 at 0.6957 0.2538 0.9298; neighbours 3 Fe at 1.84–2.02 Å
O ×2 at 0.7005 0.0274 0.1608; neighbours 3 Fe at 1.84–1.91 Å
O ×2 at 0.6968 0.7713 0.4214; neighbours 3 Fe at 1.92–1.95 Å
F ×2 at 0.8009 0.0145 0.6804; neighbours 3 Fe at 2.03–2.12 Å
F ×2 at 0.7940 0.7587 0.9145; neighbours 3 Fe at 1.98–2.09 Å
F ×2 at 0.7032 0.5221 0.6807; neighbours 3 Fe at 2.01–2.07 Å
Volume 125.2 Å³ per formula unit, formation energy -1.857 eV/atom

---

### SrBi5O9
Space group P1 (No. 1), 15 atoms in the conventional cell
Cell: a = 3.881 Å, b = 6.907 Å, c = 9.731 Å, α = 86.40 °, β = 79.61 °, γ = 88.30 °
Sr ×1 at 0.0613 0.0182 0.9988; neighbours 8 O at 2.48–2.87 Å
Bi ×1 at 0.6998 0.8857 0.6753; neighbours 4 O at 2.03–2.43 Å
Bi ×1 at 0.8522 0.6879 0.3176; neighbours 5 O at 2.07–2.90 Å
Bi ×1 at 0.5492 0.5179 0.9947; neighbours 6 O at 2.14–2.82 Å
Bi ×1 at 0.3030 0.1779 0.3220; neighbours 5 O at 2.08–2.19 Å
Bi ×1 at 0.1340 0.3814 0.6622; neighbours 4 O at 2.07–2.42 Å
O ×1 at 0.7555 0.1548 0.4157; neighbours 2 Bi at 2.12–2.16 Å
O ×1 at 0.6263 0.8589 0.8870; neighbours 2 Bi at 2.03–2.52 Å, 2 Sr at 2.48–2.52 Å
O ×1 at 0.9112 0.6380 0.1072; neighbours 3 Bi at 2.07–2.65 Å, 1 Sr at 2.80 Å
O ×1 at 0.2235 0.0549 0.6992; neighbours 3 Bi at 2.14–2.43 Å, 1 Sr at 2.87 Å
O ×1 at 0.2716 0.4906 0.3358; neighbours 3 Bi at 2.12–2.64 Å
O ×1 at 0.2506 0.8957 0.2378; neighbours 3 Bi at 2.15–2.90 Å, 1 Sr at 2.64 Å
O ×1 at 0.0067 0.3646 0.8783; neighbours 3 Bi at 2.07–2.82 Å, 1 Sr at 2.62 Å
O ×1 at 0.5809 0.5572 0.6736; neighbours 3 Bi at 2.17–2.42 Å
O ×1 at 0.5098 0.2281 0.1102; neighbours 2 Bi at 2.08–2.23 Å, 2 Sr at 2.65–2.71 Å
Volume 256.0 Å³ per formula unit, formation energy -1.370 eV/atom

---

### Tb11O20
Space group P-1 (No. 2), 31 atoms in the conventional cell
Cell: a = 6.449 Å, b = 6.477 Å, c = 9.890 Å, α = 90.26 °, β = 96.11 °, γ = 99.67 °
Tb ×1 at 0.0000 0.0000 0.0000; neighbours 6 O at 2.11–2.17 Å
Tb ×2 at 0.7150 0.4179 0.9152; neighbours 7 O at 2.22–2.45 Å
Tb ×2 at 0.4129 0.9150 0.8093; neighbours 7 O at 2.13–2.45 Å
Tb ×2 at 0.9039 0.8111 0.6152; neighbours 7 O at 2.15–2.26 Å
Tb ×2 at 0.1730 0.3798 0.7309; neighbours 8 O at 2.23–2.72 Å
Tb ×2 at 0.6309 0.2758 0.5503; neighbours 8 O at 2.27–2.43 Å
O ×2 at 0.0715 0.3292 0.9533; neighbours 4 Tb at 2.17–2.45 Å
O ×2 at 0.7859 0.2907 0.3486; neighbours 4 Tb at 2.20–2.32 Å
O ×2 at 0.9580 0.1578 0.5748; neighbours 4 Tb at 2.16–2.35 Å
O ×2 at 0.5593 0.3898 0.1145; neighbours 4 Tb at 2.14–2.47 Å
O ×2 at 0.6866 0.0644 0.9590; neighbours 4 Tb at 2.13–2.45 Å
O ×2 at 0.3155 0.3902 0.5267; neighbours 4 Tb at 2.15–2.30 Å
O ×2 at 0.4657 0.2376 0.7585; neighbours 4 Tb at 2.13–2.41 Å
O ×2 at 0.9205 0.0279 0.1996; neighbours 4 Tb at 2.11–2.72 Å
O ×2 at 0.1545 0.4993 0.2797; neighbours 4 Tb at 2.22–2.38 Å
O ×2 at 0.5983 0.9199 0.6325; neighbours 4 Tb at 2.22–2.43 Å
Volume 404.7 Å³ per formula unit, formation energy -3.551 eV/atom